Crystal structure (calculated, ±1.5 kcal/mol per atom)

UMoC2
Space group Pnma (No. 62), 16 atoms in the conventional cell
Cell: a = 5.643 Å, b = 3.223 Å, c = 10.937 Å
U ×4 at 0.5809 0.7500 0.8572; neighbours 7 C at 2.39–2.48 Å, 10 U at 3.22–4.88 Å, 7 Mo at 3.24–3.29 Å
Mo ×4 at 0.5796 0.2500 0.6002; neighbours 5 C at 2.14–2.20 Å, 4 Mo at 2.86–3.22 Å, 7 U at 3.24–3.29 Å
C ×4 at 0.2510 0.7500 0.9937; neighbours 3 Mo at 2.14–2.20 Å, 3 U at 2.39–2.48 Å
C ×4 at 0.6635 0.7500 0.2457; neighbours 2 Mo at 2.15–2.17 Å, 4 U at 2.40–2.48 Å
Volume 49.7 Å³ per formula unit, formation energy -41 kcal/mol